CrS2 polymorphs (calculated, from a machine-learned potential, ±7 meV/atom)

1) P-3m1, 50.2 Å³ per formula unit, relative energy 0 meV/atom; a = 3.323 Å, c = 5.248 Å
   Cr (0.000, 0.000, 0.000): 6 S at 2.35 Å
   S (0.333, 0.667, 0.258): 3 Cr at 2.35 Å

2) F-43m, 51.9 Å³ per formula unit, relative energy 17 meV/atom; a = 9.399 Å
   Cr (0.632, 0.132, 0.132): 6 S at 2.32–2.37 Å
   S (0.622, 0.622, 0.878): 3 Cr at 2.32 Å
   S (0.880, 0.120, 0.620): 3 Cr at 2.37 Å

3) R-3m, 56.2 Å³ per formula unit, relative energy 33 meV/atom; a = 3.188 Å, c = 19.148 Å
   Cr (0.000, 0.000, 0.000): 6 S at 2.33 Å
   S (0.333, 0.667, 0.259): 3 Cr at 2.33 Å

4) I-42d, 63.8 Å³ per formula unit, relative energy 306 meV/atom; a = 5.120 Å, c = 9.729 Å
   Cr (0.500, 0.500, 0.000): 4 S at 2.19 Å
   S (0.250, 0.249, 0.875): 2 Cr at 2.19 Å

* * *

CrS2O8 polymorphs (±7 kJ/mol)

1) P1, 136.8 Å³ per formula unit, relative energy 29.1 kJ/mol; a = 7.942 Å, b = 8.050 Å, c = 8.654 Å, α = 62.5 °, β = 63.5 °, γ = 60.7 °
   Cr: 6 O at 1.77–1.98 Å
   S: 4 O at 1.41–1.59 Å
   O: 1 S at 1.41–1.59 Å, 0 to 1 Cr at 1.77–1.98 Å

2) Pbca, 123.3 Å³ per formula unit, relative energy 0.0 kJ/mol; a = 8.738 Å, b = 12.596 Å, c = 8.958 Å
   Cr: 6 O at 1.86–1.96 Å
   S: 4 O at 1.41–1.52 Å
   O: 1 S at 1.41–1.52 Å, 0 to 1 Cr at 1.86–1.96 Å

3) R3, 132.3 Å³ per formula unit, relative energy 35.1 kJ/mol; a = 7.899 Å, c = 22.039 Å
   Cr: 6 O at 1.85–1.98 Å
   S: 4 O at 1.40–1.53 Å
   O: 1 S at 1.40–1.53 Å, 0 to 1 Cr at 1.85–1.98 Å

* * *

CrSO4 polymorphs (±7 meV/atom)

A) Pnma, 72.4 Å³ per formula unit, relative energy 0 meV/atom; a = 8.525 Å, b = 6.933 Å, c = 4.902 Å
   Cr (0.000, 0.000, 0.500): 6 O at 2.02–2.42 Å
   S (0.686, 0.750, 0.460): 4 O at 1.45–1.51 Å
   O (0.863, 0.750, 0.453): 1 S at 1.51 Å, 2 Cr at 2.10 Å
   O (0.635, 0.926, 0.321): 1 S at 1.46 Å, 1 Cr at 2.02 Å
   O (0.868, 0.250, 0.242): 1 S at 1.45 Å, 2 Cr at 2.42 Å
B) C2/c, 72.4 Å³ per formula unit, relative energy 2 meV/atom; a = 5.307 Å, b = 7.917 Å, c = 6.929 Å, β = 96.1 °
   Cr (0.000, 0.000, 0.500): 6 O at 2.02–2.50 Å
   S (0.000, 0.652, 0.750): 4 O at 1.46–1.48 Å
   O (0.228, 0.542, 0.770): 1 S at 1.48 Å, 2 Cr at 2.06–2.50 Å
   O (0.005, 0.753, 0.575): 1 S at 1.46 Å, 1 Cr at 2.02 Å